ZnCoO3 polymorphs (computed, from a machine-learned potential, ±3 kJ/mol)

A) Pnma, 44.6 Å³ per formula unit, relative energy 36.0 kJ/mol
   Zn: 4 O at 1.99–2.02 Å
   Co: 6 O at 1.86–1.92 Å
   O: 2 Co at 1.92 Å, 2 Zn at 1.99–2.02 Å
   O: 2 Co at 1.86–1.88 Å, 1 Zn at 2.00 Å
B) C2/c, 49.9 Å³ per formula unit, relative energy 10.9 kJ/mol
   Zn: 4 O at 1.92–2.00 Å
   Co: 6 O at 1.81–1.92 Å
   Co: 6 O at 1.79–1.93 Å
   O: 3 Co at 1.92 Å, 1 Zn at 2.00 Å
   O: 2 Co at 1.81–1.87 Å, 1 Zn at 1.92 Å
   O: 1 Co at 1.79 Å, 2 Zn at 1.92–1.94 Å
C) R-3, 46.9 Å³ per formula unit, relative energy 0.0 kJ/mol
   Zn: 6 O at 1.98–2.24 Å
   Co: 6 O at 1.86 Å
   O: 2 Co at 1.86 Å, 2 Zn at 1.98–2.24 Å